Crystal structure (computed, ±5 kJ/mol per atom)

### LuPtSn
Space group P-62m (No. 189), 9 atoms in the conventional cell
Cell: a = 7.371 Å, c = 3.873 Å
Lu ×3 at 0.4031 0.4031 0.0000; neighbours 5 Pt at 2.96 Å, 6 Sn at 3.14–3.25 Å, 6 Lu at 3.87 Å
Sn ×3 at 0.7379 0.7379 0.5000; neighbours 4 Pt at 2.74–2.76 Å, 6 Lu at 3.14–3.25 Å, 2 Sn at 3.35 Å
Pt ×2 at 0.6667 0.3333 0.5000; neighbours 3 Sn at 2.76 Å, 6 Lu at 2.96 Å
Pt ×1 at 0.0000 0.0000 0.0000; neighbours 6 Sn at 2.74 Å, 3 Lu at 2.97 Å
Volume 60.7 Å³ per formula unit, formation energy -336 kJ/mol
Same arrangement of atoms: DyCuCd, URhIn, ErNiIn, ZrRuSi

Crystal structures (±6 kJ/mol per atom)

### YbLuPt2
Space group Fm-3m (No. 225), 16 atoms in the conventional cell
Cell: a = 6.796 Å
Yb ×4 at 0.5000 0.0000 0.0000
Lu ×4 at 0.5000 0.5000 0.0000
Pt ×8 at 0.2500 0.2500 0.7500
Volume 78.5 Å³ per formula unit, formation energy -414 kJ/mol

### LuPtZn
Space group Pnma (No. 62), 12 atoms in the conventional cell
Cell: a = 6.807 Å, b = 4.022 Å, c = 8.064 Å
Lu ×4 at 0.0453 0.2500 0.6820
Zn ×4 at 0.1330 0.2500 0.0618
Pt ×4 at 0.2488 0.2500 0.3743
Volume 55.2 Å³ per formula unit, formation energy -281 kJ/mol

### Lu3Pu
Space group I4/mmm (No. 139), 8 atoms in the conventional cell
Cell: a = 4.864 Å, c = 9.633 Å
Lu ×4 at 0.5000 0.0000 0.7500
Lu ×2 at 0.5000 0.5000 0.0000
Pu ×2 at 0.5000 0.5000 0.5000
Volume 113.9 Å³ per formula unit, formation energy 18 kJ/mol

### Rb3Lu
Space group Pm-3m (No. 221), 4 atoms in the conventional cell
Cell: a = 6.356 Å
Rb ×3 at 0.5000 0.0000 0.0000
Lu ×1 at 0.5000 0.5000 0.5000
Volume 256.8 Å³ per formula unit, formation energy 235 kJ/mol

### RbLuSe2
Space group R-3m (No. 166), 12 atoms in the conventional cell
Cell: a = 4.113 Å, c = 23.536 Å
Rb ×3 at 0.0000 0.0000 0.0000
Lu ×3 at 0.3333 0.6667 0.1667
Se ×6 at 0.0000 0.0000 0.2317
Volume 114.9 Å³ per formula unit, formation energy -767 kJ/mol

### LuRh3
Space group Pm-3m (No. 221), 4 atoms in the conventional cell
Cell: a = 3.952 Å
Lu ×1 at 0.5000 0.5000 0.5000
Rh ×3 at 0.5000 0.0000 0.0000
Volume 61.7 Å³ per formula unit, formation energy -211 kJ/mol